Crystal structures (calculated, ±0.03 eV per atom)

LiFeF3
Space group R-3 (No. 148), 90 atoms in the conventional cell
Cell: a = 14.348 Å, c = 7.691 Å
Li ×18 at 0.1692 0.4857 0.7651; neighbours 4 F at 1.80–1.99 Å
Fe ×18 at 0.9519 0.2179 0.7418; neighbours 5 F at 1.93–2.09 Å
F ×18 at 0.9698 0.8417 0.1273; neighbours 2 Li at 1.80–1.88 Å, 1 Fe at 1.99 Å
F ×18 at 0.9263 0.2516 0.9907; neighbours 2 Fe at 1.93–2.05 Å, 1 Li at 1.99 Å
F ×18 at 0.0736 0.4830 0.9377; neighbours 1 Li at 1.90 Å, 2 Fe at 1.99–2.09 Å
Volume 76.2 Å³ per formula unit, formation energy -13.18 eV per formula unit

Li2FeF4
Space group P2_1/c (No. 14), 84 atoms in the conventional cell
Cell: a = 8.525 Å, b = 7.638 Å, c = 17.158 Å, β = 118.55 °
Li ×4 at 0.3489 0.6630 0.9128; neighbours 4 F at 1.78–2.00 Å
Li ×4 at 0.3709 0.2207 0.9112; neighbours 4 F at 1.84–1.90 Å
Li ×4 at 0.6905 0.8850 0.2654; neighbours 4 F at 1.81–1.91 Å
Li ×4 at 0.6747 0.2549 0.2664; neighbours 4 F at 1.78–1.88 Å
Li ×4 at 0.9751 0.6792 0.5882; neighbours 4 F at 1.83–1.95 Å
Li ×4 at 0.9557 0.2569 0.5721; neighbours 4 F at 1.83–1.86 Å
Fe ×4 at 0.6770 0.9517 0.4250; neighbours 6 F at 1.94–2.18 Å
Fe ×4 at 0.8428 0.9465 0.7323; neighbours 5 F at 1.92–2.29 Å
Fe ×4 at 0.3163 0.0640 0.0866; neighbours 6 F at 1.97–2.19 Å
F ×4 at 0.5777 0.5587 0.1228; neighbours 2 Li at 1.90–2.00 Å, 2 Fe at 2.09–2.14 Å
F ×4 at 0.5453 0.9260 0.1472; neighbours 2 Li at 1.83–1.86 Å, 1 Fe at 2.02 Å
F ×4 at 0.8866 0.7699 0.4720; neighbours 2 Li at 1.84–1.89 Å, 2 Fe at 2.10–2.19 Å
F ×4 at 0.7369 0.0711 0.3389; neighbours 2 Li at 1.78–1.81 Å, 1 Fe at 2.00 Å
F ×4 at 0.7989 0.4390 0.3438; neighbours 2 Li at 1.88–1.93 Å, 2 Fe at 2.10–2.29 Å
F ×4 at 0.2018 0.6933 0.7962; neighbours 2 Li at 1.80–1.87 Å, 1 Fe at 1.94 Å
F ×4 at 0.4311 0.2421 0.0288; neighbours 2 Li at 1.80–1.84 Å, 2 Fe at 2.17 Å
F ×4 at 0.1081 0.2453 0.6920; neighbours 2 Li at 1.81–1.84 Å, 1 Fe at 1.92 Å
F ×4 at 0.8374 0.4693 0.5326; neighbours 2 Li at 1.86–1.95 Å, 1 Fe at 1.97 Å
F ×4 at 0.2328 0.6047 0.9720; neighbours 2 Li at 1.78–1.83 Å, 1 Fe at 1.94 Å
F ×4 at 0.8689 0.7806 0.6479; neighbours 2 Li at 1.83–1.85 Å, 1 Fe at 2.01 Å
F ×4 at 0.4319 0.2634 0.1821; neighbours 2 Li at 1.88–1.91 Å, 2 Fe at 2.11–2.16 Å
Volume 81.8 Å³ per formula unit, formation energy -19.53 eV per formula unit